## Relaxed crystal structure (calculated, ±0.05 eV/atom)

Hf5Ir3
Space group P6_122 (No. 178), 48 atoms in the conventional cell
Cell: a = 7.824 Å, c = 16.990 Å
Hf ×12 at 0.2371 0.0096 0.3402
Hf ×6 at 0.6568 0.3137 0.2500
Hf ×6 at 0.3746 0.7493 0.2500
Hf ×6 at 0.2480 0.0000 0.0000
Ir ×12 at 0.4181 0.0243 0.1433
Ir ×6 at 0.6142 0.0000 0.0000
Volume 150.1 Å³ per formula unit, formation energy -0.813 eV/atom
Same arrangement of atoms: Zr5Ir3

* * *

## Isostructural Hf2LIr, L = Nb, Tc, Rh and Pd, Fm-3m (No. 225) (±5 kJ/mol per atom)

compound  a (Å)  volume per formula unit (Å³)  L–Hf distance (Å)  formation energy (kJ/mol)
Hf2NbIr   6.589  71.5                          2.85               -177
Hf2TcIr   6.475  67.9                          2.80               -341
Hf2RhIr   6.488  68.3                          2.81               -353
Hf2PdIr   6.534  69.7                          2.83               -321